## Relaxed crystal structures (computed, ±0.05 eV per atom)

Sm2Ir3Si3
Space group P4/mmm (No. 123), 8 atoms in the conventional cell
Cell: a = 3.024 Å, c = 14.296 Å
Sm ×2 at 0.5000 0.5000 0.7510
Si ×2 at 0.0000 0.0000 0.4019
Si ×1 at 0.5000 0.5000 0.0000
Ir ×2 at 0.0000 0.0000 0.0978
Ir ×1 at 0.5000 0.5000 0.5000
Volume 130.7 Å³ per formula unit, formation energy -3.95 eV per formula unit

CuH12N2O2F4
Space group P2_1/c (No. 14), 168 atoms in the conventional cell
Cell: a = 7.300 Å, b = 6.929 Å, c = 27.712 Å, β = 101.31 °
Cu ×4 at 0.8059 0.7611 0.4401
Cu ×4 at 0.1654 0.0264 0.8142
H ×4 at 0.8460 0.2376 0.3511
H ×4 at 0.8147 0.4056 0.2429
H ×4 at 0.5897 0.4954 0.0992
H ×4 at 0.8759 0.7513 0.3523
H ×4 at 0.4501 0.7989 0.9750
H ×4 at 0.6030 0.3351 0.2216
H ×4 at 0.7515 0.1264 0.3956
H ×4 at 0.3575 0.9903 0.9042
H ×4 at 0.8052 0.3618 0.4003
H ×4 at 0.6530 0.5633 0.2253
H ×4 at 0.2691 0.5267 0.8441
H ×4 at 0.3921 0.6492 0.0190
H ×4 at 0.3676 0.8883 0.0225
H ×4 at 0.6241 0.2834 0.3580
H ×4 at 0.4946 0.4881 0.3044
H ×4 at 0.6660 0.7376 0.3487
H ×4 at 0.2615 0.3291 0.8784
H ×4 at 0.0884 0.9217 0.7224
H ×4 at 0.1018 0.1487 0.7264
H ×4 at 0.8814 0.8726 0.5279
H ×4 at 0.9178 0.6452 0.5273
H ×4 at 0.1807 0.5298 0.8988
H ×4 at 0.1353 0.9860 0.9051
H ×4 at 0.2270 0.7491 0.9782
N ×4 at 0.7568 0.2517 0.3764
N ×4 at 0.7006 0.4331 0.2165
N ×4 at 0.2796 0.4750 0.8805
N ×4 at 0.3591 0.7728 0.9984
O ×4 at 0.7755 0.7968 0.3688
O ×4 at 0.2292 0.0269 0.8865
O ×4 at 0.1484 0.0295 0.7435
O ×4 at 0.8354 0.7482 0.5116
F ×4 at 0.4414 0.1084 0.2020
F ×4 at 0.5963 0.8370 0.1804
F ×4 at 0.0361 0.4682 0.5612
F ×4 at 0.4461 0.0550 0.0669
F ×4 at 0.9377 0.0647 0.5546
F ×4 at 0.3698 0.4721 0.0606
F ×4 at 0.0082 0.3233 0.6868
F ×4 at 0.0134 0.7637 0.6854
Volume 171.8 Å³ per formula unit, formation energy -22.88 eV per formula unit

Be4NiGe
Space group F-43m (No. 216), 24 atoms in the conventional cell
Cell: a = 6.094 Å
Be ×16 at 0.6263 0.3737 0.3737
Ni ×4 at 0.0000 0.0000 0.0000
Ge ×4 at 0.2500 0.2500 0.2500
Volume 56.6 Å³ per formula unit, formation energy -0.18 eV per formula unit

NaPrTiNbO6F
Space group P4_122 (No. 91), 44 atoms in the conventional cell
Cell: a = 7.263 Å, c = 10.315 Å
Na ×4 at 0.5000 0.2788 0.0000
Pr ×4 at 0.0000 0.7301 0.5000
Ti ×4 at 0.7627 0.0000 0.7500
Nb ×4 at 0.2434 0.5000 0.2500
O ×8 at 0.5577 0.9467 0.8685
O ×8 at 0.7504 0.7714 0.0717
O ×4 at 0.9605 0.9605 0.8750
O ×4 at 0.4377 0.4377 0.3750
F ×4 at 0.7367 0.2633 0.1250
Volume 136.0 Å³ per formula unit, formation energy -35.91 eV per formula unit

* * *

## Relaxed crystal structure (±0.7 kcal/mol per atom)

### CsAuF3
Space group Pm-3m (No. 221), 5 atoms in the conventional cell
Cell: a = 4.454 Å
Cs ×1 at 0.0000 0.0000 0.0000; neighbours 12 F at 3.15 Å
Au ×1 at 0.5000 0.5000 0.5000; neighbours 6 F at 2.23 Å
F ×3 at 0.5000 0.5000 0.0000; neighbours 2 Au at 2.23 Å, 4 Cs at 3.15 Å
Volume 88.3 Å³ per formula unit, formation energy -191 kcal/mol
Same arrangement of atoms: YWO3, SrInO3, BePmO3, TlTcO3